# Relaxed crystal structures (calculated, from a machine-learned potential, ±0.03 eV per atom)

### NaBa3TaO6
Space group R-3c (No. 167), 66 atoms in the conventional cell
Cell: a = 10.228 Å, c = 11.904 Å
Ba ×18 at 0.0000 0.3523 0.7500
Na ×6 at 0.3333 0.6667 0.4167
Ta ×6 at 0.0000 0.0000 0.5000
O ×36 at 0.1643 0.5175 0.5687
Volume 179.7 Å³ per formula unit, formation energy -33.53 eV per formula unit

---

### Na2Ba6Ta2V2O17
Space group P6_3/mmc (No. 194), 58 atoms in the conventional cell
Cell: a = 5.872 Å, c = 29.981 Å
Ba ×4 at 0.6667 0.3333 0.6802
Ba ×2 at 0.0000 0.0000 0.5000
Ba ×4 at 0.6667 0.3333 0.0905
Ba ×2 at 0.0000 0.0000 0.7500
Na ×4 at 0.0000 0.0000 0.6239
Ta ×4 at 0.6667 0.3333 0.2015
V ×4 at 0.6667 0.3333 0.5518
O ×4 at 0.6667 0.3333 0.0048
O ×12 at 0.3482 0.1741 0.1696
O ×6 at 0.0294 0.5147 0.7500
O ×12 at 0.3502 0.1751 0.5719
Volume 447.6 Å³ per formula unit, formation energy -89.12 eV per formula unit